## Numbers of I neighbours of Cu, 124 sites with I alone (computed, machine-learned potential)

| neighbours | share |
| --- | --- |
| 3 | 5% |
| 4 | 77% |
| 6 | 18% |

---

## CuI polymorphs (±1.3 kJ/mol)

a) R-3m, 56.9 Å³ per formula unit, relative energy 53.1 kJ/mol; a = 4.255 Å, c = 21.763 Å
   Cu (0.333, 0.667, 0.780): 4 I at 2.47–2.72 Å
   I (0.000, 0.000, 0.000): 2 Cu at 2.47 Å
   I (0.667, 0.333, 0.833): 6 Cu at 2.72 Å

b) P4/nmm, 52.7 Å³ per formula unit, relative energy 3.0 kJ/mol; a = 4.124 Å, c = 6.197 Å; origin choice 2
   Cu (0.750, 0.250, 0.000): 4 I at 2.65 Å
   I (0.750, 0.750, 0.269): 4 Cu at 2.65 Å

c) F-43m, 54.5 Å³ per formula unit, relative energy 0.0 kJ/mol; a = 6.019 Å
   Cu (0.250, 0.750, 0.750): 4 I at 2.61 Å
   I (0.000, 0.500, 0.000): 4 Cu at 2.61 Å

---

## Relaxed crystal structures (±0.7 kcal/mol per atom)

CuP4Se4I
Space group Cmce (No. 64), 80 atoms in the conventional cell
Cell: a = 14.679 Å, b = 11.759 Å, c = 12.377 Å
Cu ×8 at 0.0949 0.5000 0.5000; neighbours 2 P at 2.26 Å, 2 I at 2.62 Å
P ×16 at 0.6823 0.5375 0.1464; neighbours 1 P at 2.21 Å, 2 Se at 2.25 Å, 1 Cu at 2.26 Å
P ×16 at 0.6080 0.1502 0.2417; neighbours 1 P at 2.21 Å, 2 Se at 2.28 Å
Se ×8 at 0.2500 0.5948 0.7500; neighbours 2 P at 2.25 Å
Se ×8 at 0.5000 0.4786 0.6917; neighbours 2 P at 2.28 Å
Se ×16 at 0.2020 0.3488 0.9055; neighbours 2 P at 2.25–2.28 Å
I ×8 at 0.5000 0.8121 0.4820; neighbours 2 Cu at 2.62 Å
Volume 267.1 Å³ per formula unit, formation energy -40 kcal/mol

---

RbCu2I3
Space group Pnma (No. 62), 24 atoms in the conventional cell
Cell: a = 13.388 Å, b = 5.418 Å, c = 10.869 Å
Rb ×4 at 0.1805 0.7500 0.0254; neighbours 9 I at 3.62–4.56 Å
Cu ×8 at 0.4850 0.0015 0.8381; neighbours 4 I at 2.60–2.72 Å
I ×4 at 0.3369 0.7500 0.7456; neighbours 2 Cu at 2.61 Å, 3 Rb at 3.62–3.69 Å
I ×4 at 0.8875 0.2500 0.4808; neighbours 4 Cu at 2.68–2.72 Å, 2 Rb at 3.88 Å
I ×4 at 0.0829 0.2500 0.8278; neighbours 2 Cu at 2.60 Å, 4 Rb at 3.70–4.56 Å
Volume 197.1 Å³ per formula unit, formation energy -111 kcal/mol

---

## CuI2 polymorphs (±7 meV/atom)

a) C2, 93.2 Å³ per formula unit, energy above the lowest 0 meV/atom
   Cu: 4 I at 2.56–2.59 Å
   I: 2 Cu at 2.56–2.59 Å, 1 I at 3.23 Å

b) P-1, 119.0 Å³ per formula unit, energy above the lowest 180 meV/atom
   Cu: 2 I at 2.41 Å
   I: 1 Cu at 2.41 Å, 2 I at 3.23 Å

---

## IF7 polymorphs

1) P1, 131.0 Å³ per formula unit, energy above the lowest 135 meV/atom; a = 4.805 Å, b = 7.105 Å, c = 7.929 Å, α = 91.7 °, β = 100.9 °, γ = 99.0 °
   I: 5 F at 1.81–1.90 Å
   F: 0 to 1 I at 1.81–1.90 Å

2) Pcca, 111.8 Å³ per formula unit, energy above the lowest 0 meV/atom; a = 8.495 Å, b = 5.980 Å, c = 8.807 Å
   I: 7 F at 1.80–1.87 Å
   F: 1 I at 1.80–1.87 Å

3) Aea2, 114.8 Å³ per formula unit, energy above the lowest 3 meV/atom; a = 8.858 Å, b = 8.604 Å, c = 6.026 Å
   I: 7 F at 1.80–1.86 Å
   F: 1 I at 1.80–1.86 Å

---

## Mixtures of solids and their lowest-energy products at 0 K

FeI2 + GaI3: no products of lower energy found

GaCl3 + EuCl3: no products of lower energy found

2 AgI + Ca ⟶ 2 Ag + CaI2
Formation energies (kcal/mol): AgI -14.9; Ca 0.0; Ag 0.0; CaI2 -128.4.
ΔE = 2×(0.0) + 1×(-128.4) − 2×(-14.9) − 1×(0.0) ≈ -99 ± 2 kcal/mol

ZnSe + Bi: no products of lower energy found

---

FeI2 + AgI: no products of lower energy found
CaTe + K2Te: no products of lower energy found
5 Bi2O3 + 3 As2O3 ⟶ 4 Bi + 6 BiAsO4   -2.00 ± 0.8 eV
P3N5 + 8 Ho ⟶ 5 HoN + 3 HoP   -27.45 ± 1.3 eV
ReSe2 + 4 Cs ⟶ Re + 2 Cs2Se   -6.41 ± 0.3 eV
EuBr3 + TiBr4: no products of lower energy found

---

## Median bond lengths in relaxed crystals

| bond | neighbours | average length, median (Å) | average length, middle 80% (Å) | crystals | example |
| --- | --- | --- | --- | --- | --- |
| Fe–I | 4 | 2.59 | 2.54–2.64 | 4 | CsFeI4 |